# Crystal structures (calculated, ±0.03 eV/atom)

### Na2Mg2Zr2SiS5O24
Space group P1 (No. 1), 108 atoms in the conventional cell
Cell: a = 8.694 Å, b = 8.705 Å, c = 22.407 Å, α = 89.76 °, β = 89.81 °, γ = 60.22 °
Na: neighbours 4 to 6 O at 2.18–2.85 Å
Mg: neighbours 6 O at 1.88–2.22 Å
Zr: neighbours 6 O at 1.88–2.23 Å
Si: neighbours 4 O at 1.56–1.69 Å
S: neighbours 4 O at 1.43–1.52 Å
O: neighbours 0 to 1 Si at 1.56–1.69 Å, 0 to 1 Mg at 1.88–2.22 Å, 0 to 1 Na at 2.18–2.85 Å, 0 to 1 S at 1.43–1.52 Å, 0 to 1 Zr at 1.88–2.23 Å
Volume 490.6 Å³ per formula unit, formation energy -2.363 eV/atom

### Na4Mg3ZrSiS5O24
Space group P1 (No. 1), 114 atoms in the conventional cell
Cell: a = 8.720 Å, b = 8.730 Å, c = 22.324 Å, α = 89.49 °, β = 89.89 °, γ = 60.05 °
Na: neighbours 5 to 10 O at 2.23–3.02 Å
Mg: neighbours 6 O at 1.91–2.38 Å
Zr: neighbours 6 O at 1.88–2.21 Å
Si: neighbours 4 O at 1.58–1.69 Å
S: neighbours 4 O at 1.44–1.52 Å
O: neighbours 0 to 1 S at 1.44–1.52 Å, 0 to 1 Mg at 1.91–2.38 Å, 0 to 3 Na at 2.23–3.02 Å, 0 to 1 Si at 1.58–1.69 Å, 0 to 1 Zr at 1.88–2.21 Å
Volume 490.8 Å³ per formula unit, formation energy -2.332 eV/atom

### Na4MgZrSi2SO12
Space group Cc (No. 9), 84 atoms in the conventional cell
Cell: a = 15.417 Å, b = 9.058 Å, c = 9.011 Å, β = 124.52 °
Na ×4 at 0.9587 0.3887 0.2408; neighbours 7 O at 2.38–2.92 Å
Na ×4 at 0.3358 0.4353 0.8969; neighbours 8 O at 2.32–3.04 Å
Na ×4 at 0.2007 0.9369 0.6141; neighbours 7 O at 2.25–2.92 Å
Na ×4 at 0.2501 0.2508 0.4855; neighbours 6 O at 2.34–2.53 Å
Mg ×4 at 0.3969 0.2484 0.3530; neighbours 6 O at 2.00–2.33 Å
Zr ×4 at 0.1047 0.2379 0.6490; neighbours 6 O at 1.94–2.30 Å
Si ×4 at 0.9936 0.0500 0.2521; neighbours 4 O at 1.59–1.67 Å
Si ×4 at 0.3507 0.0994 0.9601; neighbours 4 O at 1.59–1.66 Å
S ×4 at 0.1487 0.5967 0.5391; neighbours 4 O at 1.45–1.48 Å
O ×4 at 0.4273 0.4481 0.2967; neighbours 1 Si at 1.59 Å, 1 Mg at 2.00 Å, 2 Na at 2.32–3.04 Å
O ×4 at 0.5414 0.1351 0.4723; neighbours 1 S at 1.45 Å, 1 Mg at 2.11 Å, 1 Na at 2.82 Å
O ×4 at 0.3425 0.1400 0.1232; neighbours 1 Si at 1.59 Å, 1 Mg at 2.00 Å, 2 Na at 2.25–2.71 Å
O ×4 at 0.0706 0.0590 0.7247; neighbours 1 Si at 1.67 Å, 1 Zr at 1.94 Å, 2 Na at 2.89–2.92 Å
O ×4 at 0.9658 0.3410 0.5080; neighbours 1 Si at 1.66 Å, 1 Zr at 2.00 Å, 2 Na at 2.39–3.00 Å
O ×4 at 0.1692 0.3711 0.9000; neighbours 1 S at 1.48 Å, 1 Zr at 2.24 Å, 1 Na at 2.65 Å
O ×4 at 0.4192 0.3444 0.5830; neighbours 1 Si at 1.60 Å, 1 Mg at 2.09 Å, 3 Na at 2.39–2.45 Å
O ×4 at 0.3382 0.0757 0.4253; neighbours 1 Si at 1.61 Å, 1 Mg at 2.09 Å, 3 Na at 2.34–2.38 Å
O ×4 at 0.2226 0.3243 0.2066; neighbours 1 S at 1.46 Å, 1 Mg at 2.33 Å, 3 Na at 2.39–2.71 Å
O ×4 at 0.0830 0.1526 0.4243; neighbours 1 Si at 1.66 Å, 1 Zr at 2.01 Å, 3 Na at 2.47–2.72 Å
O ×4 at 0.1662 0.4356 0.5735; neighbours 1 S at 1.48 Å, 1 Zr at 2.30 Å, 3 Na at 2.50–2.92 Å
O ×4 at 0.2641 0.1879 0.7717; neighbours 1 Si at 1.66 Å, 1 Zr at 2.10 Å, 3 Na at 2.47–2.56 Å
Volume 259.2 Å³ per formula unit, formation energy -2.691 eV/atom

### Na6Mg2Zr2Si3S3O24
Space group P1 (No. 1), 120 atoms in the conventional cell
Cell: a = 8.964 Å, b = 8.980 Å, c = 21.984 Å, α = 89.17 °, β = 89.87 °, γ = 60.25 °
Na: neighbours 6 to 9 O at 2.22–3.04 Å
Mg: neighbours 6 O at 1.89–2.51 Å
Zr: neighbours 6 O at 1.93–2.39 Å
Si: neighbours 4 O at 1.57–1.71 Å
S: neighbours 4 O at 1.43–1.52 Å
O: neighbours 0 to 1 Si at 1.57–1.71 Å, 0 to 1 Mg at 1.89–2.51 Å, 0 to 4 Na at 2.22–3.04 Å, 0 to 1 S at 1.43–1.52 Å, 0 to 1 Zr at 1.93–2.39 Å
Volume 512.1 Å³ per formula unit, formation energy -2.578 eV/atom